Relaxed crystal structures (calculated, from a machine-learned potential, ±0.03 eV/atom)

Ba7Cl2F12
Space group P-6 (No. 174), 21 atoms in the conventional cell
Cell: a = 10.569 Å, c = 4.128 Å
Ba ×3 at 0.6218 0.5527 0.0000; neighbours 7 F at 2.61–2.72 Å, 2 Cl at 3.31 Å
Ba ×3 at 0.7428 0.9656 0.5000; neighbours 7 F at 2.57–2.93 Å, 2 Cl at 3.29 Å
Ba ×1 at 0.3333 0.6667 0.5000; neighbours 9 F at 2.54–2.86 Å
Cl ×1 at 0.0000 0.0000 0.0000; neighbours 6 Ba at 3.29 Å
Cl ×1 at 0.6667 0.3333 0.5000; neighbours 6 Ba at 3.31 Å
F ×3 at 0.3829 0.2801 0.0000; neighbours 4 Ba at 2.60–2.72 Å
F ×3 at 0.5495 0.7645 0.0000; neighbours 5 Ba at 2.70–2.93 Å
F ×3 at 0.7648 0.7289 0.5000; neighbours 4 Ba at 2.62–2.68 Å
F ×3 at 0.4546 0.5110 0.5000; neighbours 4 Ba at 2.54–2.61 Å
Volume 399.3 Å³ per formula unit, formation energy -4.035 eV/atom

Ba2Cl2F
Space group C2/m (No. 12), 10 atoms in the conventional cell
Cell: a = 11.183 Å, b = 4.029 Å, c = 6.191 Å, β = 91.84 °
Ba ×4 at 0.6034 0.0000 0.7376; neighbours 2 F at 2.73 Å, 5 Cl at 3.11–3.23 Å
Cl ×4 at 0.6846 0.0000 0.2419; neighbours 5 Ba at 3.11–3.23 Å
F ×2 at 0.5000 0.5000 0.5000; neighbours 4 Ba at 2.73 Å
Volume 139.4 Å³ per formula unit, formation energy -2.815 eV/atom